## Crystal structure (computed, ±5 kJ/mol per atom)

Ba5Al2Ge7
Space group C2/m (No. 12), 56 atoms in the conventional cell
Cell: a = 8.601 Å, b = 10.275 Å, c = 18.409 Å, β = 103.45 °
Ba ×4 at 0.5000 0.7487 0.0000; neighbours 8 Ge at 3.47–3.79 Å, 4 Al at 3.54–3.63 Å, 8 Ba at 4.30–5.16 Å
Ba ×8 at 0.6368 0.7236 0.7898; neighbours 8 Ge at 3.41–3.85 Å, 3 Al at 3.47–3.77 Å, 8 Ba at 4.08–5.19 Å
Ba ×4 at 0.5000 0.7098 0.5000; neighbours 10 Ge at 3.33–3.55 Å, 9 Ba at 4.20–5.19 Å
Ba ×4 at 0.4075 0.0000 0.6450; neighbours 8 Ge at 3.37–3.82 Å, 1 Al at 3.45 Å, 8 Ba at 4.08–4.55 Å
Al ×4 at 0.2966 0.0000 0.0717; neighbours 3 Ge at 2.45–2.49 Å, 6 Ba at 3.54–3.77 Å
Al ×4 at 0.1917 0.0000 0.2664; neighbours 4 Ge at 2.46–2.64 Å, 5 Ba at 3.45–3.60 Å
Ge ×4 at 0.0064 0.0000 0.6438; neighbours 1 Al at 2.64 Å, 3 Ge at 2.65–2.68 Å, 5 Ba at 3.40–3.52 Å
Ge ×4 at 0.2305 0.0000 0.9328; neighbours 1 Al at 2.49 Å, 2 Ge at 2.58–2.64 Å, 6 Ba at 3.45–3.62 Å
Ge ×4 at 0.0696 0.0000 0.1315; neighbours 2 Al at 2.45 Å, 1 Ge at 2.58 Å, 6 Ba at 3.42–3.85 Å
Ge ×4 at 0.5670 0.0000 0.1551; neighbours 1 Al at 2.47 Å, 1 Ge at 2.64 Å, 7 Ba at 3.41–3.79 Å
Ge ×4 at 0.2739 0.0000 0.4540; neighbours 3 Ge at 2.59–2.65 Å, 6 Ba at 3.44–3.63 Å
Ge ×8 at 0.7892 0.8125 0.6421; neighbours 1 Al at 2.54 Å, 2 Ge at 2.59–2.68 Å, 6 Ba at 3.33–3.82 Å
Volume 395.6 Å³ per formula unit, formation energy -817 kJ/mol